Relaxed crystal structures (calculated, ±0.03 eV/atom)

Cs2Te2O5
Space group Pbca (No. 61), 72 atoms in the conventional cell
Cell: a = 10.596 Å, b = 11.972 Å, c = 11.985 Å
Cs ×8 at 0.2531 0.7481 0.7541; neighbours 10 O at 3.07–3.80 Å
Cs ×8 at 0.7132 0.4941 0.9941; neighbours 10 O at 3.02–3.91 Å
Te ×8 at 0.0021 0.7366 0.0085; neighbours 3 O at 1.83–1.98 Å
Te ×8 at 0.4979 0.5096 0.2629; neighbours 3 O at 1.83–1.97 Å
O ×8 at 0.8311 0.7256 0.9915; neighbours 1 Te at 1.83 Å, 4 Cs at 3.04–3.25 Å
O ×8 at 0.0333 0.6082 0.1088; neighbours 2 Te at 1.97 Å, 4 Cs at 3.20–3.91 Å
O ×8 at 0.4870 0.1518 0.6136; neighbours 1 Te at 1.84 Å, 4 Cs at 3.12–3.38 Å
O ×8 at 0.3263 0.4991 0.2743; neighbours 1 Te at 1.83 Å, 4 Cs at 3.02–3.24 Å
O ×8 at 0.5150 0.6143 0.1513; neighbours 1 Te at 1.84 Å, 4 Cs at 3.17–3.45 Å
Volume 190.0 Å³ per formula unit, formation energy -1.539 eV/atom

---

CsTeO3
Space group Amm2 (No. 38), 10 atoms in the conventional cell
Cell: a = 3.829 Å, b = 6.985 Å, c = 7.071 Å
Cs ×2 at 0.0000 0.5000 0.4662; neighbours 12 O at 3.06–4.01 Å
Te ×2 at 0.5000 0.5000 0.9396; neighbours 4 O at 1.82–2.03 Å
O ×2 at 0.0000 0.5000 0.0329; neighbours 2 Te at 2.03 Å, 4 Cs at 3.06–4.01 Å
O ×4 at 0.5000 0.2948 0.7802; neighbours 1 Te at 1.82 Å, 4 Cs at 3.10–3.26 Å
Volume 94.6 Å³ per formula unit, formation energy -1.343 eV/atom

---

CsTe2O6
Space group R-3m (No. 166), 54 atoms in the conventional cell
Cell: a = 7.251 Å, c = 18.280 Å
Cs ×6 at 0.0000 0.0000 0.8776; neighbours 18 O at 3.17–3.89 Å
Te ×9 at 0.5000 0.5000 0.0000; neighbours 6 O at 1.88–1.93 Å
Te ×3 at 0.6667 0.3333 0.8333; neighbours 6 O at 2.11 Å
O ×18 at 0.5938 0.7969 0.9821; neighbours 2 Te at 1.93 Å, 3 Cs at 3.19–3.89 Å
O ×18 at 0.9429 0.4715 0.8988; neighbours 2 Te at 1.88–2.11 Å, 3 Cs at 3.17–3.66 Å
Volume 138.7 Å³ per formula unit, formation energy -1.348 eV/atom

---

CsV3Te2O12
Space group P6_3 (No. 173), 36 atoms in the conventional cell
Cell: a = 7.192 Å, c = 11.484 Å
Cs ×2 at 0.3333 0.6667 0.0141; neighbours 18 O at 3.10–3.79 Å
V ×6 at 0.2116 0.3341 0.3357; neighbours 6 O at 1.65–2.19 Å
Te ×2 at 0.6667 0.3333 0.0777; neighbours 3 O at 1.87 Å
Te ×2 at 0.0000 0.0000 0.1005; neighbours 3 O at 1.88 Å
O ×6 at 0.4026 0.2141 0.0013; neighbours 1 Te at 1.87 Å, 1 V at 1.99 Å, 2 Cs at 3.53–3.72 Å
O ×6 at 0.8806 0.7493 0.3664; neighbours 2 V at 1.66–2.19 Å, 1 Cs at 3.10 Å
O ×6 at 0.1180 0.2634 0.1805; neighbours 1 V at 1.88 Å, 1 Te at 1.88 Å, 1 Cs at 3.16 Å
O ×6 at 0.4567 0.5369 0.3142; neighbours 2 V at 1.65–2.15 Å, 2 Cs at 3.45–3.79 Å
Volume 257.2 Å³ per formula unit, formation energy -1.995 eV/atom

* * *

Relaxed crystal structures (±0.04 eV/atom)

### CsThO3
Space group Pm-3m (No. 221), 5 atoms in the conventional cell
Cell: a = 4.526 Å
Cs ×1 at 0.5000 0.5000 0.5000
Th ×1 at 0.0000 0.0000 0.0000
O ×3 at 0.0000 0.0000 0.5000
Volume 92.7 Å³ per formula unit, formation energy -2.731 eV/atom
Same arrangement of atoms: BaPtO3, AcMnO3, YbGeO3, CaSiO3

### CsTi8O16
Space group Cc (No. 9), 100 atoms in the conventional cell
Cell: a = 20.403 Å, b = 5.902 Å, c = 14.431 Å, β = 134.90 °
Cs ×4 at 0.9991 0.3745 0.7488
Ti ×4 at 0.9096 0.8674 0.4188
Ti ×4 at 0.9064 0.3806 0.4115
Ti ×4 at 0.5921 0.1223 0.5890
Ti ×4 at 0.5860 0.6241 0.5778
Ti ×4 at 0.7520 0.6249 0.0965
Ti ×4 at 0.7632 0.1265 0.1051
Ti ×4 at 0.7368 0.3729 0.8984
Ti ×4 at 0.7472 0.8742 0.9042
O ×4 at 0.9788 0.6282 0.5476
O ×4 at 0.9766 0.1219 0.5431
O ×4 at 0.6484 0.8742 0.7121
O ×4 at 0.6495 0.3766 0.7110
O ×4 at 0.8511 0.1191 0.2876
O ×4 at 0.8529 0.6327 0.2847
O ×4 at 0.5273 0.3729 0.4599
O ×4 at 0.5270 0.8776 0.4600
O ×4 at 0.6876 0.3744 0.0853
O ×4 at 0.6858 0.8759 0.0823
O ×4 at 0.8158 0.6245 0.5918
O ×4 at 0.8158 0.1243 0.5901
O ×4 at 0.1824 0.1260 0.9063
O ×4 at 0.6827 0.8747 0.4052
O ×4 at 0.8136 0.3749 0.4173
O ×4 at 0.8126 0.1267 0.9153
Volume 307.7 Å³ per formula unit, formation energy -3.210 eV/atom